## Relaxed crystal structures (computed, from a machine-learned potential, ±5 kJ/mol per atom)

### NiMnFeO4
Space group C2/c (No. 15), 28 atoms in the conventional cell
Cell: a = 8.195 Å, b = 8.182 Å, c = 5.900 Å, β = 133.34 °
Mn ×4 at 0.2500 0.2500 0.5000; neighbours 6 O at 1.93–2.18 Å
Fe ×4 at 0.5000 0.3822 0.2500; neighbours 4 O at 1.89 Å
Ni ×4 at 0.5000 0.0000 0.5000; neighbours 6 O at 2.04–2.07 Å
O ×8 at 0.9826 0.2512 0.9935; neighbours 1 Fe at 1.89 Å, 2 Mn at 1.93–2.18 Å, 1 Ni at 2.04 Å
O ×8 at 0.2608 0.9858 0.0180; neighbours 1 Fe at 1.90 Å, 1 Mn at 1.93 Å, 2 Ni at 2.04–2.07 Å
Volume 71.9 Å³ per formula unit, formation energy -1166 kJ/mol

### TmCoC
Space group P4_2/mmc (No. 131), 6 atoms in the conventional cell
Cell: a = 3.611 Å, c = 6.678 Å
Tm ×2 at 0.5000 0.5000 0.7500; neighbours 4 C at 2.46 Å, 8 Co at 3.05 Å, 6 Tm at 3.34–3.61 Å
Co ×2 at 0.0000 0.0000 0.0000; neighbours 2 C at 1.81 Å, 8 Tm at 3.05 Å, 2 Co at 3.34 Å
C ×2 at 0.0000 0.5000 0.5000; neighbours 2 Co at 1.81 Å, 4 Tm at 2.46 Å
Volume 43.5 Å³ per formula unit, formation energy -112 kJ/mol

### Tb12Co7
Space group P2_1/c (No. 14), 38 atoms in the conventional cell
Cell: a = 8.304 Å, b = 11.219 Å, c = 11.038 Å, β = 124.96 °
Tb ×4 at 0.7718 0.7052 0.5416; neighbours 5 Co at 2.93–3.09 Å, 12 Tb at 3.42–4.85 Å
Tb ×4 at 0.5032 0.8419 0.6607; neighbours 5 Co at 2.80–3.88 Å, 10 Tb at 3.36–3.58 Å
Tb ×4 at 0.1457 0.0035 0.3485; neighbours 6 Co at 2.83–3.96 Å, 11 Tb at 3.29–4.82 Å
Tb ×4 at 0.2286 0.9266 0.0853; neighbours 5 Co at 2.81–3.48 Å, 11 Tb at 3.32–4.79 Å
Tb ×4 at 0.7462 0.2973 0.6740; neighbours 5 Co at 2.75–3.52 Å, 12 Tb at 3.32–4.85 Å
Tb ×4 at 0.7325 0.9306 0.3064; neighbours 5 Co at 2.75–3.08 Å, 13 Tb at 3.29–4.83 Å
Co ×2 at 0.5000 0.5000 0.5000; neighbours 8 Tb at 2.88–3.07 Å
Co ×4 at 0.0951 0.6688 0.0316; neighbours 1 Co at 2.31 Å, 9 Tb at 2.75–3.52 Å
Co ×4 at 0.5048 0.4044 0.0962; neighbours 9 Tb at 2.75–3.88 Å, 1 Co at 2.99 Å
Co ×4 at 0.9099 0.8045 0.8430; neighbours 1 Co at 2.31 Å, 9 Tb at 2.80–3.96 Å
Volume 421.4 Å³ per formula unit, formation energy -282 kJ/mol

### Sr3Ti6Ta2O21
Space group C2/c (No. 15), 128 atoms in the conventional cell
Cell: a = 15.406 Å, b = 8.743 Å, c = 11.564 Å, β = 90.69 °
Sr ×8 at 0.1975 0.7872 0.7553; neighbours 12 O at 2.60–3.28 Å
Sr ×4 at 0.0000 0.4018 0.7500; neighbours 12 O at 2.58–3.34 Å
Ta ×8 at 0.3337 0.9986 0.4932; neighbours 6 O at 1.89–2.14 Å
Ti ×8 at 0.3765 0.6229 0.5945; neighbours 6 O at 1.82–2.08 Å
Ti ×8 at 0.4976 0.2525 0.5962; neighbours 6 O at 1.82–2.08 Å
Ti ×8 at 0.1085 0.8892 0.0971; neighbours 6 O at 1.82–2.00 Å
O ×8 at 0.4128 0.1010 0.6060; neighbours 1 Ti at 1.86 Å, 1 Ta at 1.99 Å, 2 Sr at 2.75–2.86 Å
O ×8 at 0.2361 0.0835 0.6061; neighbours 1 Ti at 1.98 Å, 1 Ta at 2.14 Å, 2 Sr at 2.60–3.17 Å
O ×8 at 0.0835 0.4173 0.1088; neighbours 1 Ta at 1.89 Å, 1 Ti at 1.99 Å, 2 Sr at 2.62–3.01 Å
O ×8 at 0.3293 0.8308 0.5986; neighbours 1 Ta at 1.91 Å, 1 Ti at 1.96 Å, 2 Sr at 2.76–3.20 Å
O ×8 at 0.2603 0.4386 0.1132; neighbours 1 Ti at 1.88 Å, 1 Ta at 1.96 Å, 2 Sr at 2.75–2.91 Å
O ×8 at 0.1713 0.6999 0.0937; neighbours 1 Ti at 1.92 Å, 1 Ta at 2.03 Å, 2 Sr at 2.66–3.34 Å
O ×8 at 0.4060 0.5941 0.0743; neighbours 3 Ti at 1.96–2.00 Å, 1 Sr at 2.75 Å
O ×8 at 0.4983 0.2782 0.0733; neighbours 3 Ti at 1.97–2.08 Å, 1 Sr at 2.58 Å
O ×8 at 0.1075 0.8886 0.5784; neighbours 3 Ti at 1.95–2.08 Å, 1 Sr at 2.61 Å
O ×8 at 0.4072 0.6134 0.7469; neighbours 2 Ti at 1.82 Å, 2 Sr at 2.90–3.28 Å
O ×4 at 0.0000 0.7965 0.7500; neighbours 2 Ti at 1.82 Å, 2 Sr at 3.04 Å
Volume 389.4 Å³ per formula unit, formation energy -9729 kJ/mol

### BaCa2I6
Space group P-31m (No. 162), 9 atoms in the conventional cell
Cell: a = 7.941 Å, c = 7.306 Å
Ba ×1 at 0.0000 0.0000 0.0000; neighbours 6 I at 3.42 Å
Ca ×2 at 0.3333 0.6667 0.5000; neighbours 6 I at 3.11 Å
I ×6 at 0.0000 0.6394 0.7444; neighbours 2 Ca at 3.11 Å, 1 Ba at 3.42 Å
Volume 399.0 Å³ per formula unit, formation energy -1645 kJ/mol

### Sc6N2O5
Space group P1 (No. 1), 13 atoms in the conventional cell
Cell: a = 5.403 Å, b = 5.409 Å, c = 5.412 Å, α = 99.81 °, β = 99.91 °, γ = 99.70 °
Sc ×1 at 0.1528 0.5726 0.2758; neighbours 4 O at 2.15–2.28 Å, 2 N at 2.15–2.20 Å
Sc ×1 at 0.7182 0.8534 0.4322; neighbours 2 N at 2.13–2.19 Å, 4 O at 2.18–2.24 Å
Sc ×1 at 0.4342 0.7261 0.8598; neighbours 4 O at 2.15–2.23 Å, 2 N at 2.17–2.23 Å
Sc ×1 at 0.5627 0.2711 0.1478; neighbours 2 N at 2.13–2.20 Å, 4 O at 2.18–2.24 Å
Sc ×1 at 0.2784 0.1417 0.5568; neighbours 4 O at 2.15–2.24 Å, 2 N at 2.18–2.20 Å
Sc ×1 at 0.8536 0.4363 0.7239; neighbours 5 O at 2.13–2.21 Å, 1 N at 2.18 Å
N ×1 at 0.3734 0.9222 0.2224; neighbours 5 Sc at 2.13–2.18 Å
N ×1 at 0.5020 0.4997 0.5017; neighbours 6 Sc at 2.18–2.23 Å
O ×1 at 0.0762 0.7730 0.6239; neighbours 5 Sc at 2.15–2.22 Å
O ×1 at 0.7767 0.6211 0.0766; neighbours 5 Sc at 2.14–2.23 Å
O ×1 at 0.2224 0.3759 0.9193; neighbours 5 Sc at 2.15–2.24 Å
O ×1 at 0.9221 0.2262 0.3807; neighbours 5 Sc at 2.13–2.28 Å
O ×1 at 0.6273 0.0807 0.7790; neighbours 5 Sc at 2.16–2.24 Å
Volume 150.3 Å³ per formula unit, formation energy -3920 kJ/mol

### NaUB6O15
Space group Cc (No. 9), 92 atoms in the conventional cell
Cell: a = 6.391 Å, b = 11.118 Å, c = 15.946 Å, β = 91.54 °
Na ×4 at 0.9971 0.2955 0.5421; neighbours 7 O at 2.42–2.72 Å
U ×4 at 0.7530 0.2198 0.7533; neighbours 8 O at 1.77–2.61 Å
B ×4 at 0.2544 0.3910 0.7467; neighbours 3 O at 1.36 Å
B ×4 at 0.9002 0.4747 0.7065; neighbours 4 O at 1.45–1.48 Å
B ×4 at 0.2716 0.0828 0.5869; neighbours 3 O at 1.36–1.38 Å
B ×4 at 0.2841 0.1743 0.7263; neighbours 4 O at 1.45 Å
B ×4 at 0.0655 0.0127 0.7892; neighbours 4 O at 1.45–1.49 Å
B ×4 at 0.2109 0.0206 0.4378; neighbours 3 O at 1.33–1.38 Å
O ×4 at 0.3740 0.2894 0.7526; neighbours 2 B at 1.37–1.46 Å, 1 U at 2.54 Å
O ×4 at 0.8440 0.0007 0.7580; neighbours 2 B at 1.36–1.49 Å, 1 U at 2.50 Å
O ×4 at 0.0466 0.3779 0.7269; neighbours 2 B at 1.36–1.46 Å, 1 U at 2.61 Å
O ×4 at 0.4568 0.0903 0.7421; neighbours 2 B at 1.45–1.46 Å, 1 U at 2.38 Å
O ×4 at 0.8758 0.4832 0.6143; neighbours 2 B at 1.36–1.48 Å, 1 Na at 2.52 Å
O ×4 at 0.7039 0.4337 0.7430; neighbours 2 B at 1.46 Å, 1 U at 2.40 Å
O ×4 at 0.2280 0.1780 0.6367; neighbours 2 B at 1.36–1.47 Å, 1 Na at 2.46 Å
O ×4 at 0.1927 0.0947 0.5058; neighbours 2 B at 1.37 Å, 1 Na at 2.63 Å
O ×4 at 0.1040 0.1408 0.7748; neighbours 2 B at 1.45 Å, 1 U at 2.42 Å
O ×4 at 0.5648 0.4798 0.8770; neighbours 2 B at 1.33–1.45 Å
O ×4 at 0.8871 0.4490 0.4373; neighbours 1 B at 1.38 Å, 1 Na at 2.48 Å
O ×4 at 0.7565 0.2139 0.6416; neighbours 1 U at 1.78 Å, 1 Na at 2.42 Å
O ×4 at 0.7487 0.2258 0.8643; neighbours 1 U at 1.77 Å
O ×4 at 0.7509 0.1773 0.4277; neighbours 1 Na at 2.72 Å
O ×4 at 0.3752 0.3638 0.5178; neighbours 1 Na at 2.57 Å
Volume 283.1 Å³ per formula unit, formation energy -4949 kJ/mol

### ZnFe2O4
Space group R3m (No. 160), 168 atoms in the conventional cell
Cell: a = 5.937 Å, c = 58.146 Å
Zn ×3 at 0.0000 0.0000 0.0009; neighbours 4 O at 1.95–1.99 Å
Zn ×3 at 0.0000 0.0000 0.2508; neighbours 4 O at 1.95–2.00 Å
Zn ×3 at 0.3333 0.6667 0.3234; neighbours 6 O at 2.06–2.11 Å
Zn ×3 at 0.3333 0.6667 0.1666; neighbours 4 O at 1.96–1.98 Å
Zn ×3 at 0.6667 0.3333 0.0835; neighbours 4 O at 1.95–1.97 Å
Zn ×3 at 0.6667 0.3333 0.2399; neighbours 6 O at 2.05–2.12 Å
Zn ×3 at 0.6667 0.3333 0.1459; neighbours 4 O at 1.97–1.99 Å
Zn ×3 at 0.0000 0.0000 0.0619; neighbours 4 O at 1.97–1.99 Å
Fe ×3 at 0.0000 0.0000 0.3118; neighbours 4 O at 1.90 Å
Fe ×9 at 0.5025 0.0049 0.2812; neighbours 6 O at 1.98–2.07 Å
Fe ×3 at 0.3333 0.6667 0.2290; neighbours 4 O at 1.89–1.91 Å
Fe ×9 at 0.8342 0.6684 0.1979; neighbours 6 O at 2.01–2.03 Å
Fe ×9 at 0.1667 0.3335 0.1144; neighbours 6 O at 2.01–2.02 Å
Fe ×3 at 0.0000 0.0000 0.1560; neighbours 6 O at 2.01 Å
Fe ×9 at 0.5019 0.0037 0.0311; neighbours 6 O at 1.97–2.08 Å
Fe ×3 at 0.3333 0.6667 0.0727; neighbours 6 O at 2.00–2.03 Å
O ×9 at 0.6529 0.8265 0.3005; neighbours 3 Fe at 1.90–2.03 Å, 1 Zn at 2.11 Å
O ×3 at 0.3333 0.6667 0.2619; neighbours 4 Fe at 1.91–2.07 Å
O ×9 at 0.8217 0.6434 0.2622; neighbours 2 Zn at 1.95–2.05 Å, 2 Fe at 1.98 Å
O ×9 at 0.9899 0.4949 0.2173; neighbours 3 Fe at 1.89–2.03 Å, 1 Zn at 2.12 Å
O ×3 at 0.6667 0.3333 0.1802; neighbours 1 Zn at 1.99 Å, 3 Fe at 2.01 Å
O ×3 at 0.6667 0.3333 0.3000; neighbours 1 Zn at 1.99 Å, 3 Fe at 2.01 Å
O ×9 at 0.1522 0.3043 0.1779; neighbours 1 Zn at 1.98 Å, 3 Fe at 2.01 Å
O ×9 at 0.3058 0.1529 0.1346; neighbours 1 Zn at 1.97 Å, 3 Fe at 2.01–2.02 Å
O ×3 at 0.0000 0.0000 0.0962; neighbours 1 Zn at 1.99 Å, 3 Fe at 2.02 Å
O ×3 at 0.0000 0.0000 0.2164; neighbours 1 Zn at 2.00 Å, 3 Fe at 2.02 Å
O ×9 at 0.4859 0.9719 0.0947; neighbours 1 Zn at 1.97 Å, 3 Fe at 2.01–2.03 Å
O ×9 at 0.6357 0.8179 0.0511; neighbours 1 Zn at 1.97 Å, 3 Fe at 2.00–2.02 Å
O ×3 at 0.3333 0.6667 0.0112; neighbours 4 Fe at 1.90–2.08 Å
O ×3 at 0.3333 0.6667 0.1328; neighbours 1 Zn at 1.96 Å, 3 Fe at 2.02 Å
O ×9 at 0.8223 0.6447 0.0124; neighbours 2 Zn at 1.95–2.06 Å, 2 Fe at 1.97 Å
O ×3 at 0.6667 0.3333 0.0498; neighbours 1 Zn at 1.95 Å, 3 Fe at 2.02 Å
Volume 74.0 Å³ per formula unit, formation energy -1184 kJ/mol